# Median bond lengths in relaxed crystals (computed, from a machine-learned potential)

- Zn(II)–Br: neighbours 4, average length, median 2.40 Å, average length, middle 80% 2.40–2.41 Å, crystals 12, example K2ZnBr4

bond: Er(III)–Br
neighbours: 6
average length, median (Å): 2.76
average length, middle 80% (Å): 2.76–2.77
crystals: 4
example: Li3ErBr6

bond,neighbours,"average length, median (Å)","average length, middle 80% (Å)",crystals,example
Fe(III)–Cl,4,2.20,2.19–2.20,5,CsFeCl4
Fe(III)–Cl,6,2.37,2.37–2.43,5,Cs3Fe2Cl9

| bond | neighbours | average length, median (Å) | average length, middle 80% (Å) | crystals | example |
| --- | --- | --- | --- | --- | --- |
| Fe(II)–Br | 6 | 2.62 | 2.61–2.63 | 5 | CsFeBr3 |